## Polymorphs of CuHgSCl (calculated, from a machine-learned potential, ±3 kJ/mol)

a) Pmma, 88.8 Å³ per formula unit, relative energy 1.6 kJ/mol; a = 9.797 Å, b = 4.112 Å, c = 8.816 Å
   Cu (0.914, 0.500, 0.710): 2 S at 2.27 Å, 2 Cl at 2.33–2.60 Å
   Hg (0.250, 0.000, 0.715): 2 S at 2.36 Å, 2 Cl at 2.91 Å
   Hg (0.500, 0.000, 0.000): 2 S at 2.35 Å, 4 Cl at 3.24 Å
   S (0.991, 0.000, 0.267): 2 Cu at 2.27 Å, 2 Hg at 2.35 Å
   Cl (0.750, 0.500, 0.519): 2 Cu at 2.33 Å, 2 Hg at 2.91 Å
   Cl (0.250, 0.500, 0.057): 2 Cu at 2.60 Å, 4 Hg at 3.24 Å
b) Pbam, 88.1 Å³ per formula unit, relative energy 0.0 kJ/mol; a = 9.760 Å, b = 17.739 Å, c = 4.072 Å
   Cu (0.903, 0.124, 0.000): 2 S at 2.28 Å, 2 Cl at 2.36–2.42 Å
   Cu (0.431, 0.928, 0.000): 2 S at 2.25 Å, 1 Cl at 2.27 Å
   Hg (0.256, 0.609, 0.500): 2 S at 2.36–2.37 Å, 2 Cl at 2.95 Å
   Hg (0.977, 0.734, 0.500): 2 S at 2.36 Å, 2 Cl at 2.99 Å
   S (0.487, 0.102, 0.500): 2 Cu at 2.25 Å, 2 Hg at 2.37 Å
   S (0.507, 0.367, 0.500): 2 Cu at 2.28 Å, 2 Hg at 2.36 Å
   Cl (0.274, 0.489, 0.000): 2 Cu at 2.27–2.36 Å, 2 Hg at 2.95 Å
   Cl (0.753, 0.731, 0.000): 1 Cu at 2.42 Å, 2 Hg at 2.99 Å

---

## Polymorphs of CuHoO2 (±0.6 kcal/mol)

1) P6_3/mmc, 60.6 Å³ per formula unit, relative energy 0.0 kcal/mol
   Ho: 6 O at 2.27 Å
   Cu: 2 O at 1.82 Å
   O: 1 Cu at 1.82 Å, 3 Ho at 2.27 Å
2) R-3m, 60.6 Å³ per formula unit, relative energy 0.0 kcal/mol
   Ho: 6 O at 2.27 Å
   Cu: 2 O at 1.82 Å
   O: 1 Cu at 1.82 Å, 3 Ho at 2.27 Å

---

## Polymorphs of CuI4 (±3 kJ/mol)

1) Fmm2, 175.1 Å³ per formula unit, relative energy 1.3 kJ/mol; a = 6.079 Å, b = 8.518 Å, c = 13.525 Å
   Cu (0.000, 0.500, 0.519): 4 I at 2.57–2.59 Å
   I (0.755, 0.500, 0.865): 1 Cu at 2.59 Å, 2 I at 2.98–3.10 Å
   I (0.500, 0.749, 0.624): 1 Cu at 2.57 Å, 2 I at 3.04 Å
2) C2, 174.3 Å³ per formula unit, relative energy 0.0 kJ/mol; a = 10.081 Å, b = 6.743 Å, c = 5.214 Å, β = 100.4 °
   Cu (0.000, 0.961, 0.500): 4 I at 2.57–2.59 Å
   I (0.128, 0.270, 0.372): 1 Cu at 2.59 Å, 2 I at 3.01–3.11 Å
   I (0.125, 0.750, 0.877): 1 Cu at 2.57 Å, 2 I at 3.01–3.03 Å

---

## Polymorphs of CuIn3

a) P6_3/mmc, 87.4 Å³ per formula unit, relative energy 0.0 kJ/mol; a = 6.808 Å, c = 4.355 Å
   In (0.360, 0.180, 0.750): 4 Cu at 2.83–3.41 Å, 6 In at 3.04–3.13 Å
   Cu (0.667, 0.333, 0.250): 12 In at 2.83–3.41 Å

b) Pm-3m, 84.2 Å³ per formula unit, relative energy 0.2 kJ/mol; a = 4.384 Å
   In (0.000, 0.500, 0.500): 8 In at 3.10 Å, 4 Cu at 3.10 Å
   Cu (0.000, 0.000, 0.000): 12 In at 3.10 Å